## Polymorphs of Mn3SbP4O16 (calculated, from a machine-learned potential, ±4 kcal/mol)

1) P1, 290.4 Å³ per formula unit, relative energy 14.6 kcal/mol; a = 4.991 Å, b = 6.089 Å, c = 9.658 Å, α = 86.8 °, β = 86.8 °, γ = 82.8 °
   Mn: 5 to 6 O at 1.83–2.70 Å
   Sb: 4 O at 1.99–2.24 Å
   P: 4 O at 1.50–1.59 Å
   O: 1 P at 1.50–1.59 Å, 0 to 1 Sb at 1.99–2.24 Å, 0 to 2 Mn at 1.83–2.70 Å

2) P1, 285.6 Å³ per formula unit, relative energy 0.0 kcal/mol; a = 7.713 Å, b = 7.746 Å, c = 10.746 Å, α = 104.3 °, β = 105.3 °, γ = 102.7 °
   Mn: 6 O at 1.86–2.62 Å
   Sb: 6 O at 1.93–2.34 Å, 1 P at 2.79–2.90 Å
   P: 4 O at 1.49–1.61 Å, 0 to 1 Sb at 2.79–2.90 Å
   O: 1 P at 1.49–1.61 Å, 0 to 1 Sb at 1.93–2.34 Å, 0 to 2 Mn at 1.86–2.62 Å

---

## Polymorphs of Mn3Si (±7 meV/atom)

A) P4/mmm, 45.2 Å³ per formula unit, relative energy 122 meV/atom; a = 2.827 Å, c = 5.654 Å
   Mn (0.000, 0.000, 0.743): 4 Si at 2.43 Å, 10 Mn at 2.47–2.90 Å
   Mn (0.500, 0.500, 0.000): 12 Mn at 2.47–2.83 Å, 2 Si at 2.83 Å
   Si (0.500, 0.500, 0.500): 10 Mn at 2.43–2.83 Å
B) Fm-3m, 45.5 Å³ per formula unit, relative energy 0 meV/atom; a = 5.666 Å
   Mn (0.750, 0.750, 0.250): 10 Mn at 2.45–2.83 Å, 4 Si at 2.45 Å
   Mn (0.000, 0.000, 0.000): 8 Mn at 2.45 Å, 6 Si at 2.83 Å
   Si (0.000, 0.500, 0.000): 14 Mn at 2.45–2.83 Å

---

## Polymorphs of Mn3TeO6 (±6 kJ/mol)

a) R3, 114.9 Å³ per formula unit, energy above the lowest 22.3 kJ/mol; a = 5.335 Å, c = 13.988 Å
   Mn (0.333, 0.667, 0.035): 6 O at 2.12–2.32 Å
   Mn (0.667, 0.333, 0.193): 6 O at 2.09–2.30 Å
   Mn (0.333, 0.667, 0.309): 6 O at 2.10–2.28 Å
   Te (0.000, 0.000, 0.154): 6 O at 1.91–1.94 Å
   O (0.961, 0.676, 0.084): 1 Te at 1.91 Å, 3 Mn at 2.12–2.30 Å
   O (0.276, 0.986, 0.242): 1 Te at 1.94 Å, 3 Mn at 2.09–2.32 Å

b) P2_1/c, 111.4 Å³ per formula unit, energy above the lowest 26.7 kJ/mol; a = 5.272 Å, b = 5.434 Å, c = 9.357 Å, β = 123.8 °
   Mn (0.000, 0.000, 0.000): 6 O at 2.07–2.27 Å
   Mn (0.225, 0.547, 0.237): 7 O at 2.13–2.69 Å
   Te (0.500, 0.000, 0.500): 6 O at 1.91–1.93 Å
   O (0.399, 0.921, 0.273): 1 Te at 1.93 Å, 3 Mn at 2.15–2.27 Å
   O (0.753, 0.711, 0.585): 1 Te at 1.92 Å, 3 Mn at 2.13–2.45 Å
   O (0.148, 0.678, 0.950): 1 Te at 1.91 Å, 4 Mn at 2.07–2.69 Å

c) R-3, 119.6 Å³ per formula unit, energy above the lowest 0.0 kJ/mol; a = 8.827 Å, c = 10.632 Å
   Mn (0.294, 0.892, 0.454): 6 O at 2.10–2.36 Å
   Te (0.000, 0.000, 0.500): 6 O at 1.92 Å
   Te (0.333, 0.667, 0.667): 6 O at 1.92 Å
   O (0.640, 0.490, 0.444): 1 Te at 1.92 Å, 3 Mn at 2.12–2.22 Å
   O (0.167, 0.197, 0.403): 1 Te at 1.92 Å, 3 Mn at 2.10–2.36 Å

---

## Polymorphs of Mn3TeO8 (±7 meV/atom)

a) C2/m, 136.4 Å³ per formula unit, energy above the lowest 40 meV/atom; a = 9.574 Å, b = 5.803 Å, c = 5.427 Å, β = 115.2 °
   Mn: 6 O at 1.91–2.35 Å
   Te: 6 O at 1.92–1.94 Å
   O: 2 to 3 Mn at 1.91–2.35 Å, 0 to 1 Te at 1.92–1.94 Å

b) Cc, 135.1 Å³ per formula unit, energy above the lowest 0 meV/atom; a = 5.937 Å, b = 9.989 Å, c = 9.122 Å, β = 93.0 °
   Mn: 6 O at 1.88–2.24 Å
   Te: 6 O at 1.89–1.96 Å
   O: 0 to 1 Te at 1.89–1.96 Å, 2 to 3 Mn at 1.88–2.24 Å

c) C2/m, 146.8 Å³ per formula unit, energy above the lowest 81 meV/atom; a = 10.364 Å, b = 5.748 Å, c = 5.756 Å, β = 121.1 °
   Mn: 6 O at 1.90–2.23 Å
   Te: 6 O at 1.93–1.95 Å
   O: 2 to 3 Mn at 1.90–2.23 Å, 0 to 1 Te at 1.93–1.95 Å

---

## Polymorphs of Mn3ZnC

1) Pm-3m, 59.1 Å³ per formula unit, energy above the lowest 0 meV/atom; a = 3.896 Å
   Mn (0.500, 0.000, 0.000): 2 C at 1.95 Å, 4 Zn at 2.75 Å, 8 Mn at 2.75 Å
   Zn (0.500, 0.500, 0.500): 12 Mn at 2.75 Å
   C (0.000, 0.000, 0.000): 6 Mn at 1.95 Å

2) Amm2, 59.4 Å³ per formula unit, energy above the lowest 30 meV/atom; a = 4.186 Å, b = 2.803 Å, c = 10.129 Å
   Mn (0.000, 0.000, 0.068): 2 C at 2.10 Å, 3 Zn at 2.64–2.80 Å, 10 Mn at 2.73–2.99 Å
   Mn (0.500, 0.500, 0.909): 2 C at 1.97 Å, 9 Mn at 2.65–2.99 Å, 4 Zn at 2.72 Å
   Mn (0.500, 0.500, 0.171): 2 C at 1.90 Å, 2 Zn at 2.50 Å, 9 Mn at 2.65–2.80 Å
   Zn (0.000, 0.000, 0.807): 9 Mn at 2.50–2.80 Å, 2 Zn at 2.80 Å
   C (0.500, 0.000, 0.045): 6 Mn at 1.90–2.10 Å

---

## Polymorphs of Mn4O7F

A) Pc, 112.6 Å³ per formula unit, energy above the lowest 1 meV/atom
   Mn: 4 to 6 O at 1.80–1.99 Å, 0 to 2 F at 1.89–2.04 Å
   O: 3 Mn at 1.80–1.99 Å
   F: 3 Mn at 1.89–2.04 Å

B) Pc, 113.0 Å³ per formula unit, energy above the lowest 3 meV/atom
   Mn: 5 to 6 O at 1.81–1.96 Å, 0 to 1 F at 1.97–2.12 Å, 0 to 1 Mn at 2.81 Å
   O: 3 Mn at 1.81–1.96 Å
   F: 3 Mn at 1.97–2.12 Å

C) P1, 113.0 Å³ per formula unit, energy above the lowest 4 meV/atom
   Mn: 4 to 6 O at 1.80–2.01 Å, 0 to 2 F at 1.88–2.09 Å, 0 to 2 Mn at 2.80 Å
   O: 3 Mn at 1.80–2.01 Å
   F: 3 Mn at 1.88–2.09 Å

D) P1, 113.1 Å³ per formula unit, energy above the lowest 3 meV/atom
   Mn: 5 to 6 O at 1.79–1.98 Å, 0 to 1 F at 1.95–2.13 Å, 0 to 1 Mn at 2.80 Å
   O: 3 Mn at 1.79–1.98 Å
   F: 3 Mn at 1.95–2.13 Å

E) P1, 112.9 Å³ per formula unit, energy above the lowest 0 meV/atom
   Mn: 4 to 6 O at 1.81–1.99 Å, 0 to 2 F at 1.89–2.10 Å, 0 to 2 Mn at 2.77–2.82 Å
   O: 3 Mn at 1.81–1.99 Å
   F: 3 Mn at 1.89–2.10 Å

F) P2_1, 113.0 Å³ per formula unit, energy above the lowest 0 meV/atom
   Mn: 5 to 6 O at 1.80–2.00 Å, 0 to 1 F at 1.98–2.13 Å, 0 to 1 Mn at 2.81 Å
   O: 3 Mn at 1.80–2.00 Å
   F: 3 Mn at 1.98–2.13 Å